# Crystal structure (computed, machine-learned potential, ±0.7 kcal/mol per atom)

### Li10Co2Mn3Cr3O16
Space group P1 (No. 1), 34 atoms in the conventional cell
Cell: a = 5.796 Å, b = 5.882 Å, c = 9.717 Å, α = 91.05 °, β = 90.65 °, γ = 118.88 °
Li ×1 at 0.0139 0.9878 0.4840; neighbours 4 O at 1.81–1.85 Å
Li ×1 at 0.2038 0.3976 0.0622; neighbours 6 O at 1.90–2.41 Å
Li ×1 at 0.6924 0.3476 0.7794; neighbours 6 O at 2.02–2.18 Å
Li ×1 at 0.8242 0.1919 0.5638; neighbours 5 O at 1.94–2.36 Å
Li ×1 at 0.4007 0.1869 0.5673; neighbours 6 O at 1.92–2.47 Å
Li ×1 at 0.3495 0.6693 0.2784; neighbours 6 O at 2.03–2.25 Å
Li ×1 at 0.0181 0.0160 0.9837; neighbours 4 O at 1.81–1.83 Å
Li ×1 at 0.2071 0.8069 0.0574; neighbours 6 O at 1.90–2.43 Å
Li ×1 at 0.8002 0.5935 0.5525; neighbours 5 O at 1.92–2.46 Å
Li ×1 at 0.6190 0.7904 0.0577; neighbours 5 O at 1.96–2.31 Å
Mn ×1 at 0.8438 0.1649 0.2867; neighbours 6 O at 1.95–2.26 Å
Mn ×1 at 0.6815 0.8378 0.7846; neighbours 6 O at 1.92–2.18 Å
Mn ×1 at 0.8432 0.6568 0.2846; neighbours 6 O at 1.91–2.23 Å
Cr ×1 at 0.1884 0.3457 0.7867; neighbours 6 O at 2.00–2.02 Å
Cr ×1 at 0.3488 0.1638 0.2862; neighbours 6 O at 2.00–2.03 Å
Cr ×1 at 0.1868 0.8383 0.7860; neighbours 6 O at 2.00–2.03 Å
Co ×1 at 0.3436 0.6582 0.5267; neighbours 6 O at 2.10–2.16 Å
Co ×1 at 0.6790 0.3309 0.0266; neighbours 6 O at 2.07–2.28 Å
O ×1 at 0.3403 0.1684 0.9031; neighbours 4 Li at 1.83–2.43 Å, 2 Cr at 2.01 Å, 1 Co at 2.07 Å
O ×1 at 0.1625 0.3080 0.4026; neighbours 4 Li at 1.85–2.43 Å, 1 Mn at 1.95 Å, 1 Cr at 2.01 Å, 1 Co at 2.14 Å
O ×1 at 0.0317 0.5140 0.6674; neighbours 3 Li at 1.94–2.06 Å, 2 Cr at 2.00 Å, 1 Co at 2.12 Å
O ×1 at 0.5272 0.0147 0.1695; neighbours 1 Mn at 1.95 Å, 3 Li at 1.96–2.10 Å, 1 Cr at 2.00 Å, 1 Co at 2.17 Å
O ×1 at 0.8555 0.1697 0.8953; neighbours 3 Li at 1.81–2.39 Å, 1 Mn at 2.00 Å, 1 Cr at 2.02 Å, 1 Co at 2.12 Å
O ×1 at 0.3311 0.6638 0.9089; neighbours 3 Li at 1.97–2.05 Å, 2 Cr at 2.00 Å, 1 Mn at 2.17 Å
O ×1 at 0.5115 0.5121 0.6732; neighbours 3 Li at 1.92–2.02 Å, 1 Mn at 1.97 Å, 1 Cr at 2.00 Å, 1 Co at 2.13 Å
O ×1 at 0.1750 0.8328 0.3938; neighbours 3 Li at 1.81–2.47 Å, 1 Mn at 1.97 Å, 1 Cr at 2.03 Å, 1 Co at 2.16 Å
O ×1 at 0.5187 0.4873 0.1725; neighbours 3 Li at 1.94–2.04 Å, 1 Mn at 1.95 Å, 1 Cr at 2.03 Å, 1 Co at 2.13 Å
O ×1 at 0.6702 0.2993 0.4083; neighbours 2 Mn at 1.95–2.23 Å, 1 Cr at 2.00 Å, 3 Li at 2.01–2.09 Å
O ×1 at 0.5104 0.9795 0.6713; neighbours 3 Li at 1.92–2.14 Å, 1 Mn at 1.92 Å, 1 Cr at 2.01 Å, 1 Co at 2.14 Å
O ×1 at 0.9983 0.5116 0.1631; neighbours 3 Li at 1.90–2.08 Å, 2 Mn at 1.91–2.18 Å, 1 Co at 2.08 Å
O ×1 at 0.8554 0.6963 0.8989; neighbours 4 Li at 1.82–2.36 Å, 1 Mn at 1.94 Å, 1 Cr at 2.03 Å, 1 Co at 2.28 Å
O ×1 at 0.6854 0.7992 0.4090; neighbours 3 Li at 1.81–2.16 Å, 2 Mn at 1.93–2.26 Å, 1 Co at 2.10 Å
O ×1 at 0.0457 0.0214 0.6693; neighbours 4 Li at 1.81–2.46 Å, 2 Cr at 2.00 Å, 1 Mn at 2.18 Å
O ×1 at 0.0188 0.0250 0.1702; neighbours 4 Li at 1.81–2.32 Å, 2 Mn at 1.95–2.22 Å, 1 Cr at 2.00 Å
Volume 290.0 Å³ per formula unit, formation energy -1632 kcal/mol